# Relaxed crystal structures (computed, ±0.05 eV/atom)

ZnCoGe2O6
Space group C2/c (No. 15), 40 atoms in the conventional cell
Cell: a = 9.671 Å, b = 8.997 Å, c = 5.167 Å, β = 101.97 °
Zn ×4 at 0.0000 0.2668 0.2500; neighbours 6 O at 1.99–2.30 Å
Co ×4 at 0.0000 0.9077 0.2500; neighbours 6 O at 2.07–2.15 Å
Ge ×8 at 0.8008 0.5931 0.2178; neighbours 4 O at 1.71–1.79 Å
O ×8 at 0.8600 0.4332 0.4154; neighbours 2 Ge at 1.79 Å, 1 Zn at 2.30 Å
O ×8 at 0.8826 0.2559 0.8847; neighbours 1 Ge at 1.71 Å, 1 Zn at 1.99 Å, 1 Co at 2.07 Å
O ×8 at 0.6173 0.5897 0.1353; neighbours 1 Ge at 1.74 Å, 2 Co at 2.08–2.15 Å, 1 Zn at 2.11 Å
Volume 109.9 Å³ per formula unit, formation energy -1.833 eV/atom

PrCoGe3
Space group I4mm (No. 107), 10 atoms in the conventional cell
Cell: a = 4.272 Å, c = 9.801 Å
Pr ×2 at 0.5000 0.5000 0.0679; neighbours 12 Ge at 3.09–3.32 Å, 5 Co at 3.29–3.43 Å, 4 Pr at 4.27 Å
Co ×2 at 0.0000 0.0000 0.2326; neighbours 5 Ge at 2.27–2.33 Å, 5 Pr at 3.29–3.43 Å
Ge ×4 at 0.0000 0.5000 0.3269; neighbours 2 Co at 2.33 Å, 2 Ge at 2.73 Å, 4 Pr at 3.18–3.32 Å
Ge ×2 at 0.0000 0.0000 0.0010; neighbours 1 Co at 2.27 Å, 4 Ge at 2.73 Å, 4 Pr at 3.09 Å
Volume 89.4 Å³ per formula unit, formation energy -0.651 eV/atom


# Relaxed crystal structures (±0.05 eV per atom)

### Pr2CoGe3
Space group P-6m2 (No. 187), 6 atoms in the conventional cell
Cell: a = 4.217 Å, c = 8.188 Å
Pr ×2; neighbours 9 Ge at 3.11–3.25 Å, 3 Co at 3.11 Å, 8 Pr at 3.87–4.32 Å
Co ×1; neighbours 3 Ge at 2.43 Å, 6 Pr at 3.11 Å
Ge ×1; neighbours 3 Ge at 2.43 Å, 6 Pr at 3.25 Å
Ge ×1; neighbours 3 Co at 2.43 Å, 6 Pr at 3.11 Å
Ge ×1; neighbours 3 Ge at 2.43 Å, 6 Pr at 3.25 Å
Volume 126.1 Å³ per formula unit, formation energy -3.90 eV per formula unit

---

### ReCoGe2
Space group F-43m (No. 216), 16 atoms in the conventional cell
Cell: a = 6.091 Å
Co ×4; neighbours 10 Ge at 2.64–3.05 Å, 4 Re at 2.64 Å
Re ×4; neighbours 4 Co at 2.64 Å, 10 Ge at 2.64–3.05 Å
Ge ×4; neighbours 4 Re at 2.64 Å, 4 Ge at 2.64 Å, 6 Co at 3.05 Å
Ge ×4; neighbours 4 Ge at 2.64 Å, 4 Co at 2.64 Å, 6 Re at 3.05 Å
Volume 56.5 Å³ per formula unit, formation energy 2.30 eV per formula unit
Same arrangement of atoms: Fe2CoSi, Ti2CoSi, LiCd2Hg, Ti2CuAl

---

### Co2Ge3S3
Space group R-3 (No. 148), 96 atoms in the conventional cell
Cell: a = 11.283 Å, c = 13.850 Å
Co ×18; neighbours 3 S at 2.24–2.27 Å, 3 Ge at 2.30–2.32 Å
Co ×6; neighbours 3 S at 2.24 Å, 3 Ge at 2.31 Å
Ge ×18; neighbours 2 Co at 2.30–2.32 Å, 2 S at 2.36–2.53 Å
Ge ×18; neighbours 2 Co at 2.30 Å, 2 S at 2.36–2.53 Å
S ×18; neighbours 2 Co at 2.24–2.27 Å, 2 Ge at 2.36–2.53 Å
S ×18; neighbours 2 Co at 2.24–2.26 Å, 2 Ge at 2.36–2.53 Å
Volume 127.3 Å³ per formula unit, formation energy -3.92 eV per formula unit
Same arrangement of atoms: Ir2Sn3Te3, Rh2Ge3Se3, Rh2Ge3S3, Co2Ge3Se3

---

### ScCo2Ge
Space group Fm-3m (No. 225), 16 atoms in the conventional cell
Cell: a = 5.943 Å
Sc ×4; neighbours 8 Co at 2.57 Å, 6 Ge at 2.97 Å, 12 Sc at 4.20 Å
Co ×8; neighbours 4 Ge at 2.57 Å, 4 Sc at 2.57 Å, 6 Co at 2.97 Å
Ge ×4; neighbours 8 Co at 2.57 Å, 6 Sc at 2.97 Å
Volume 52.5 Å³ per formula unit, formation energy -2.02 eV per formula unit
Same arrangement of atoms: ErRu2Sn, LuRh2Tl

---

### ScCo6Ge6
Space group P6/mmm (No. 191), 13 atoms in the conventional cell
Cell: a = 5.037 Å, c = 7.727 Å
Sc ×1; neighbours 8 Ge at 2.63–2.91 Å, 12 Co at 3.17 Å
Co ×6; neighbours 6 Ge at 2.42–2.61 Å, 4 Co at 2.52 Å, 2 Sc at 3.17 Å
Ge ×2; neighbours 6 Co at 2.42 Å
Ge ×2; neighbours 6 Co at 2.42 Å, 3 Sc at 2.91 Å
Ge ×2; neighbours 1 Ge at 2.46 Å, 6 Co at 2.61 Å, 1 Sc at 2.63 Å
Volume 169.8 Å³ per formula unit, formation energy -4.85 eV per formula unit
Same arrangement of atoms: MgFe6Ge6, TbCr6Ge6, LiCo6Ge6, HoCo6Ge6

---

### Sc4Co4Ge7
Space group I4/mmm (No. 139), 60 atoms in the conventional cell
Cell: a = 13.193 Å, c = 5.200 Å
Sc ×8; neighbours 7 Ge at 2.71–2.91 Å, 4 Co at 3.09 Å, 6 Sc at 3.27–3.69 Å
Sc ×8; neighbours 7 Ge at 2.72–2.89 Å, 4 Co at 3.13 Å, 6 Sc at 3.27–3.64 Å
Co ×16; neighbours 6 Ge at 2.45–2.48 Å, 2 Co at 2.60 Å, 4 Sc at 3.09–3.13 Å
Ge ×8; neighbours 4 Co at 2.45 Å, 5 Sc at 2.72–2.88 Å
Ge ×8; neighbours 4 Co at 2.48 Å, 4 Sc at 2.71–2.89 Å
Ge ×8; neighbours 4 Co at 2.45 Å, 1 Ge at 2.47 Å, 1 Sc at 2.79 Å
Ge ×4; neighbours 2 Ge at 2.59–2.61 Å, 8 Sc at 2.88–2.91 Å
Volume 226.3 Å³ per formula unit, formation energy -9.98 eV per formula unit
Same arrangement of atoms: Hf4Co4Si7, Nb4Ni4Si7, Hf4Co4Ge7, Ti4Ni4Ge7